Crystal structures of NiBiO3 (computed, machine-learned potential, ±3 kJ/mol)

1) R3, 56.6 Å³ per formula unit, relative energy 9.8 kJ/mol; a = 5.457 Å, c = 13.173 Å
   Ni: 6 O at 1.90–2.05 Å
   Bi: 6 O at 2.32–2.42 Å
   O: 2 Ni at 1.90–2.05 Å, 2 Bi at 2.32–2.42 Å

2) P2_1/m, 57.0 Å³ per formula unit, relative energy 6.2 kJ/mol; a = 5.292 Å, b = 7.716 Å, c = 5.583 Å, β = 90.3 °
   Ni: 6 O at 2.03–2.10 Å
   Bi: 8 O at 2.06–2.88 Å
   O: 2 Ni at 2.03–2.10 Å, 2 to 3 Bi at 2.06–2.88 Å

3) P-1, 58.2 Å³ per formula unit, relative energy 0.0 kJ/mol; a = 5.384 Å, b = 5.638 Å, c = 7.688 Å, α = 87.6 °, β = 89.8 °, γ = 87.9 °
   Ni: 6 O at 2.01–2.24 Å
   Bi: 6 to 7 O at 2.05–2.80 Å
   O: 2 to 3 Bi at 2.05–2.80 Å, 2 Ni at 2.01–2.24 Å

Crystal structures of NiCd (±0.3 kcal/mol)

A) Fd-3m, 35.7 Å³ per formula unit, energy above the lowest 21.1 kcal/mol; a = 11.962 Å; origin choice 2
   Cd (0.125, 0.360, 0.125): 6 Ni at 2.49–3.07 Å, 4 Cd at 3.00 Å
   Ni (0.302, 0.302, 0.302): 3 Ni at 2.49 Å, 6 Cd at 2.61–3.07 Å
   Ni (0.250, 0.750, 0.500): 6 Cd at 2.49 Å
B) Fd-3m, 30.1 Å³ per formula unit, energy above the lowest 0.0 kcal/mol; a = 11.299 Å; origin choice 2
   Cd (0.927, 0.125, 0.125): 6 Ni at 2.74–2.83 Å, 8 Cd at 2.94–3.17 Å
   Ni (0.205, 0.205, 0.705): 6 Ni at 2.42–2.54 Å, 6 Cd at 2.74–2.82 Å
   Ni (0.000, 0.000, 0.500): 6 Ni at 2.42 Å, 6 Cd at 2.83 Å

Crystal structures of NiCeO3 (±7 meV/atom)

a) Pm-3m, 53.8 Å³ per formula unit, relative energy 242 meV/atom; a = 3.775 Å
   Ce (0.000, 0.000, 0.000): 12 O at 2.67 Å
   Ni (0.500, 0.500, 0.500): 6 O at 1.89 Å
   O (0.500, 0.500, 0.000): 2 Ni at 1.89 Å, 4 Ce at 2.67 Å

b) Pnma, 56.3 Å³ per formula unit, relative energy 0 meV/atom; a = 5.704 Å, b = 7.542 Å, c = 5.237 Å
   Ce (0.920, 0.250, 0.525): 9 O at 2.20–3.25 Å
   Ni (0.500, 0.500, 0.500): 6 O at 2.02–2.07 Å
   O (0.451, 0.750, 0.629): 2 Ni at 2.02 Å, 3 Ce at 2.20–3.25 Å
   O (0.187, 0.063, 0.679): 2 Ni at 2.05–2.07 Å, 3 Ce at 2.23–2.66 Å